Mixtures of solids and their lowest-energy products at 0 K (computed)

AgI + SbI3: no products of lower energy found

AlBr3 + SiBr4: no products of lower energy found

ScF3 + Tl: no products of lower energy found

SbF3 + CoF3 → CoF2 + SbF4
Formation energies (eV): SbF3 -9.673; CoF3 -8.161; CoF2 -6.976; SbF4 -12.040.
ΔE = 1×(-6.976) + 1×(-12.040) − 1×(-9.673) − 1×(-8.161) ≈ -1.18 ± 0.06 eV

MoSe2 + La2Se3: no products of lower energy found

RhF3 + MnF2: no products of lower energy found

* * *

BiI3 + SnI2: no products of lower energy found
Rb2Te + CuTe → Cu + 2 RbTe   -0.26 ± 0.19 eV
K2S + Ti: no products of lower energy found
NdF3 + MnF2: no products of lower energy found
3 CdS + 2 Pu → 3 Cd + Pu2S3   -6.06 ± 0.7 eV
ScI3 + 3 Li → Sc + 3 LiI   -3.26 ± 0.14 eV
PrI3 + IrI3: no products of lower energy found
PrBr3 + Tl: no products of lower energy found
PtTe2 + MoTe2: no products of lower energy found
CdF2 + FeF2: no products of lower energy found

* * *

LuF3 + Nb: no products of lower energy found
Sc2Se3 + Sm2Se3: no products of lower energy found
Y2Se3 + Li2Se = 2 LiYSe2   -0.53 ± 0.2 eV
Pr2Se3 + W: no products of lower energy found
3 Sm2S3 + 5 GeS = 2 Ge + Sm6Ge3S14   -0.59 ± 0.9 eV
PdCl2 + CCl3: no products of lower energy found

* * *

5 CCl3 + 3 Pa ⟶ 5 C + 3 PaCl5
Formation energies (kcal/mol): CCl3 -26.4; Pa 0.0; C 0.0; PaCl5 -284.0.
ΔE = 5×(0.0) + 3×(-284.0) − 5×(-26.4) − 3×(0.0) ≈ -720 ± 10 kcal/mol

CdCl2 + HfCl4: no products of lower energy found

2 P2O5 + 5 Np ⟶ 4 P + 5 NpO2
Formation energies (kcal/mol): P2O5 -363.73; Np 0.00; P 0.00; NpO2 -254.39.
ΔE = 4×(0.00) + 5×(-254.39) − 2×(-363.73) − 5×(0.00) ≈ -544 ± 9 kcal/mol

Yb2O3 + Tc: no products of lower energy found